Crystal structures (calculated, from a machine-learned potential, ±0.05 eV per atom)

### TlBa2MgYMn2O7
Space group P1 (No. 1), 14 atoms in the conventional cell
Cell: a = 3.568 Å, b = 4.178 Å, c = 15.008 Å, α = 97.89 °, β = 96.43 °, γ = 90.09 °
Ba ×1 at 0.5679 0.7013 0.1579; neighbours 6 O at 2.53–2.99 Å
Ba ×1 at 0.4151 0.5346 0.8351; neighbours 6 O at 2.53–3.07 Å
Y ×1 at 0.5240 0.8514 0.4496; neighbours 6 O at 2.16–2.44 Å
Mg ×1 at 0.1429 0.4128 0.5747; neighbours 5 O at 2.01–2.12 Å
Mn ×1 at 0.0319 0.2877 0.3217; neighbours 4 O at 1.94–2.17 Å
Mn ×1 at 0.7527 0.9606 0.6728; neighbours 4 O at 1.95–2.16 Å
Tl ×1 at 0.9991 0.0672 0.9959; neighbours 4 O at 2.30–2.96 Å
O ×1 at 0.1170 0.2329 0.1954; neighbours 1 Mn at 1.94 Å, 4 Ba at 2.69–2.91 Å, 1 Tl at 2.96 Å
O ×1 at 0.3645 0.3506 0.4482; neighbours 1 Mn at 2.11 Å, 1 Mg at 2.12 Å, 2 Y at 2.16 Å
O ×1 at 0.9352 0.8020 0.3491; neighbours 2 Mn at 2.16 Å, 2 Y at 2.21–2.44 Å, 1 Ba at 2.99 Å
O ×1 at 0.0676 0.9040 0.5568; neighbours 2 Mg at 2.12 Å, 1 Mn at 2.16 Å, 2 Y at 2.37–2.40 Å
O ×1 at 0.5026 0.4160 0.9965; neighbours 2 Tl at 2.30 Å, 2 Ba at 2.53 Å
O ×1 at 0.6612 0.4471 0.6438; neighbours 2 Mg at 2.01–2.10 Å, 2 Mn at 2.15 Å, 1 Ba at 3.07 Å
O ×1 at 0.9183 0.0317 0.8026; neighbours 1 Mn at 1.95 Å, 4 Ba at 2.70–2.87 Å, 1 Tl at 2.87 Å
Volume 220.2 Å³ per formula unit, formation energy -34.75 eV per formula unit

---

### Ba2MgMnWO6
Space group P1 (No. 1), 11 atoms in the conventional cell
Cell: a = 6.028 Å, b = 6.037 Å, c = 6.641 Å, α = 91.65 °, β = 111.50 °, γ = 118.79 °
Ba ×1 at 0.6473 0.8271 0.4553; neighbours 8 O at 2.60–3.62 Å
Ba ×1 at 0.4433 0.2289 0.6917; neighbours 8 O at 2.56–3.58 Å
Mg ×1 at 0.1618 0.5894 0.7818; neighbours 3 O at 1.90 Å
Mn ×1 at 0.9415 0.9761 0.9727; neighbours 5 O at 2.04–2.53 Å
W ×1 at 0.8804 0.4275 0.2675; neighbours 3 O at 1.77–1.80 Å
O ×1 at 0.0728 0.8520 0.7756; neighbours 1 Mg at 1.90 Å, 1 Mn at 2.04 Å, 2 Ba at 2.56–2.60 Å
O ×1 at 0.5891 0.3550 0.3215; neighbours 1 W at 1.77 Å, 3 Ba at 2.77–3.48 Å
O ×1 at 0.5224 0.6870 0.7989; neighbours 1 Mg at 1.91 Å, 1 Mn at 2.06 Å, 3 Ba at 2.60–3.58 Å
O ×1 at 0.9136 0.2414 0.7844; neighbours 1 Mg at 1.91 Å, 1 Mn at 2.09 Å, 3 Ba at 2.62–3.50 Å
O ×1 at 0.9765 0.1864 0.2757; neighbours 1 W at 1.80 Å, 1 Mn at 2.23 Å, 2 Ba at 2.79–3.03 Å
O ×1 at 0.1014 0.7541 0.2603; neighbours 1 W at 1.79 Å, 1 Mn at 2.53 Å, 3 Ba at 2.85–3.62 Å
Volume 190.7 Å³ per formula unit, formation energy -25.90 eV per formula unit

---

### BaMg6Mo
Space group P4/mmm (No. 123), 8 atoms in the conventional cell
Cell: a = 6.875 Å, c = 4.133 Å
Ba ×1 at 0.0000 0.0000 0.5000; neighbours 12 Mg at 3.44–3.51 Å, 2 Ba at 4.13 Å
Mg ×2 at 0.0000 0.5000 0.5000; neighbours 8 Mg at 3.22 Å, 2 Mo at 3.44 Å, 2 Ba at 3.44 Å
Mg ×4 at 0.7084 0.2916 0.0000; neighbours 6 Mg at 2.87–3.22 Å, 2 Mo at 2.89 Å, 2 Ba at 3.51 Å
Mo ×1 at 0.5000 0.5000 0.5000; neighbours 12 Mg at 2.89–3.44 Å
Volume 195.4 Å³ per formula unit, formation energy 2.13 eV per formula unit
Same arrangement of atoms: RbMg6Mo, BaMg6W

---

### BaMg14Mo
Space group P-6m2 (No. 187), 16 atoms in the conventional cell
Cell: a = 6.507 Å, c = 10.347 Å
Ba ×1 at 0.0000 0.0000 0.0000; neighbours 12 Mg at 3.25–3.41 Å
Mg ×3 at 0.0178 0.5089 0.0000; neighbours 10 Mg at 3.08–3.43 Å, 2 Ba at 3.25 Å
Mg ×3 at 0.9889 0.4944 0.5000; neighbours 10 Mg at 3.00–3.36 Å, 2 Mo at 3.25 Å
Mg ×6 at 0.1639 0.8361 0.2775; neighbours 1 Mo at 2.95 Å, 10 Mg at 3.00–3.41 Å, 1 Ba at 3.41 Å
Mg ×2 at 0.6667 0.3333 0.2339; neighbours 12 Mg at 3.13–3.30 Å
Mo ×1 at 0.0000 0.0000 0.5000; neighbours 12 Mg at 2.95–3.25 Å
Volume 379.4 Å³ per formula unit, formation energy 3.21 eV per formula unit
Same arrangement of atoms: Mg14VSi, CaMg14Cu, Mg14NiSi, Mg14CrSn

* * *

Crystal structures (±0.05 eV/atom)

### BaMg14Mo
Space group Amm2 (No. 38), 32 atoms in the conventional cell
Cell: a = 10.525 Å, b = 6.294 Å, c = 11.408 Å
Ba ×2 at 0.5000 0.5000 0.6993; neighbours 14 Mg at 3.18–4.15 Å, 2 Mo at 3.20 Å
Mg ×2 at 0.0000 0.5000 0.6610; neighbours 12 Mg at 3.06–3.34 Å
Mg ×2 at 0.0000 0.0000 0.6646; neighbours 12 Mg at 3.15–3.37 Å
Mg ×4 at 0.5000 0.7451 0.4404; neighbours 2 Mo at 2.88–3.65 Å, 6 Mg at 3.07–3.21 Å, 2 Ba at 3.18–3.33 Å
Mg ×4 at 0.0000 0.7418 0.4170; neighbours 12 Mg at 2.99–3.48 Å
Mg ×8 at 0.2493 0.7589 0.5774; neighbours 10 Mg at 3.04–3.41 Å, 1 Mo at 3.16 Å, 1 Ba at 3.40 Å
Mg ×4 at 0.2214 0.0000 0.3345; neighbours 9 Mg at 2.99–3.37 Å, 1 Ba at 3.31 Å
Mg ×4 at 0.2758 0.5000 0.3155; neighbours 1 Mo at 3.02 Å, 11 Mg at 3.12–3.48 Å, 2 Ba at 4.15 Å
Mo ×2 at 0.5000 0.0000 0.6502; neighbours 10 Mg at 2.88–3.65 Å, 2 Ba at 3.20 Å
Volume 377.9 Å³ per formula unit, formation energy 0.200 eV/atom

---

### Ba2MgNiMoO6
Space group Immm (No. 71), 22 atoms in the conventional cell
Cell: a = 5.626 Å, b = 5.654 Å, c = 10.542 Å
Ba ×4 at 0.5000 0.0000 0.6786; neighbours 8 O at 2.76–3.18 Å
Mg ×2 at 0.0000 0.5000 0.5000; neighbours 4 O at 1.97 Å
Ni ×2 at 0.5000 0.5000 0.0000; neighbours 4 O at 1.98 Å
Mo ×2 at 0.0000 0.0000 0.0000; neighbours 6 O at 1.91–2.01 Å
O ×8 at 0.7552 0.2510 0.5000; neighbours 1 Mg at 1.97 Å, 1 Ni at 1.98 Å, 1 Mo at 2.01 Å, 2 Ba at 2.76 Å
O ×4 at 0.0000 0.0000 0.8193; neighbours 1 Mo at 1.91 Å, 4 Ba at 2.83–3.18 Å
Volume 167.7 Å³ per formula unit, formation energy −2.265 eV/atom

---

### BaMgMoO3
Space group Imm2 (No. 44), 12 atoms in the conventional cell
Cell: a = 3.290 Å, b = 4.258 Å, c = 11.377 Å
Ba ×2 at 0.0000 0.5000 0.3341; neighbours 8 O at 2.69–2.87 Å
Mg ×2 at 0.5000 0.0000 0.1471; neighbours 5 O at 2.01–2.13 Å
Mo ×2 at 0.5000 0.0000 0.5109; neighbours 5 O at 2.13–2.23 Å
O ×2 at 0.5000 0.0000 0.3238; neighbours 1 Mg at 2.01 Å, 1 Mo at 2.13 Å, 4 Ba at 2.69 Å
O ×2 at 0.5000 0.5000 0.5408; neighbours 2 Mg at 2.04 Å, 2 Mo at 2.16 Å, 2 Ba at 2.87 Å
O ×2 at 0.5000 0.5000 0.1434; neighbours 2 Mg at 2.13 Å, 2 Mo at 2.23 Å, 2 Ba at 2.72 Å
Volume 79.7 Å³ per formula unit, formation energy −2.145 eV/atom